# Na3T, T = Re, Os, Pt, Au and Hg, space group P6_3/mmc (No. 194) (calculated, ±1.2 kcal/mol per atom)

compound,a (Å),c (Å),volume per formula unit (Å³),T–Na distance (Å),formation energy from the elements (kcal/mol)
Na3Re,6.715,5.500,107.4,3.31,124
Na3Os,6.444,5.276,94.9,3.16,112
Na3Pt,6.366,5.036,88.4,3.03,7
Na3Au,6.613,5.193,98.3,3.15,-7
Na3Hg,6.884,5.443,111.7,3.31,-12


# Crystal structures (±3 kJ/mol per atom)

### Na5Ga2SiGe2P5O24
Space group P1 (No. 1), 117 atoms in the conventional cell
Cell: a = 8.471 Å, b = 8.493 Å, c = 21.262 Å, α = 90.10 °, β = 90.08 °, γ = 119.86 °
Na: neighbours 6 to 9 O at 2.24–3.01 Å
Ga: neighbours 6 O at 1.86–2.07 Å
Si: neighbours 4 O at 1.58–1.65 Å
Ge: neighbours 6 O at 1.78–2.00 Å
P: neighbours 4 O at 1.49–1.57 Å
O: neighbours 0 to 1 P at 1.49–1.57 Å, 0 to 1 Ga at 1.86–2.07 Å, 0 to 3 Na at 2.24–3.01 Å, 0 to 1 Ge at 1.78–2.00 Å, 0 to 1 Si at 1.58–1.65 Å
Volume 442.2 Å³ per formula unit, formation energy -9231 kJ/mol

---

### Na3TiF8
Space group Cmcm (No. 63), 48 atoms in the conventional cell
Cell: a = 7.127 Å, b = 13.636 Å, c = 6.495 Å
Na ×4 at 0.0000 0.1752 0.2500; neighbours 8 F at 2.32–2.75 Å
Na ×8 at 0.2509 0.4059 0.2500; neighbours 6 F at 2.15–2.40 Å
Ti ×4 at 0.5000 0.1539 0.2500; neighbours 6 F at 1.83–1.88 Å
F ×8 at 0.3158 0.0599 0.2500; neighbours 1 Ti at 1.83 Å, 2 Na at 2.15–2.75 Å
F ×8 at 0.3101 0.2478 0.2500; neighbours 1 Ti at 1.86 Å, 2 Na at 2.20–2.42 Å
F ×8 at 0.5000 0.1547 0.5387; neighbours 1 Ti at 1.88 Å, 3 Na at 2.40–2.70 Å
F ×8 at 0.5000 0.4317 0.4728; neighbours 3 Na at 2.32 Å
Volume 157.8 Å³ per formula unit, formation energy -3445 kJ/mol


# Crystal structures (±1.2 kcal/mol per atom)

NaScTl2
Space group P4/mmm (No. 123), 4 atoms in the conventional cell
Cell: a = 5.190 Å, c = 3.427 Å
Na ×1 at 0.5000 0.5000 0.5000
Sc ×1 at 0.0000 0.0000 0.5000
Tl ×2 at 0.5000 0.0000 0.0000
Volume 92.3 Å³ per formula unit, formation energy -28 kcal/mol

Na2Se
Space group Fm-3m (No. 225), 12 atoms in the conventional cell
Cell: a = 6.752 Å
Na ×8 at 0.7500 0.2500 0.7500
Se ×4 at 0.5000 0.5000 0.5000
Volume 77.0 Å³ per formula unit, formation energy -88 kcal/mol
Same arrangement of atoms: ThO2, BaF2, CaF2, MgH2

NaSe
Space group Fm-3m (No. 225), 8 atoms in the conventional cell
Cell: a = 5.865 Å
Na ×4 at 0.0000 0.0000 0.0000
Se ×4 at 0.0000 0.5000 0.0000
Volume 50.4 Å³ per formula unit, formation energy -22 kcal/mol
Same arrangement of atoms: CuN, BaSe, EuS, KI

NaSe2
Space group I-42d (No. 122), 48 atoms in the conventional cell
Cell: a = 10.149 Å, c = 11.994 Å
Na ×8 at 0.7476 0.7500 0.1250
Na ×8 at 0.5000 0.0000 0.9411
Se ×16 at 0.1412 0.1187 0.4086
Se ×16 at 0.7326 0.4794 0.5462
Volume 77.2 Å³ per formula unit, formation energy -47 kcal/mol

Na4SiSe4
Space group Pnma (No. 62), 36 atoms in the conventional cell
Cell: a = 14.174 Å, b = 9.110 Å, c = 7.102 Å
Na ×4 at 0.5000 0.5000 0.5000
Na ×4 at 0.0466 0.2500 0.4952
Na ×8 at 0.2332 0.5526 0.3580
Si ×4 at 0.3344 0.2500 0.2768
Se ×8 at 0.4041 0.0472 0.1556
Se ×4 at 0.1811 0.2500 0.1795
Se ×4 at 0.3600 0.2500 0.5922
Volume 229.3 Å³ per formula unit, formation energy -236 kcal/mol

Na6Si2Se7
Space group C2/c (No. 15), 60 atoms in the conventional cell
Cell: a = 9.320 Å, b = 10.742 Å, c = 15.617 Å, β = 104.89 °
Na ×4 at 0.5000 0.0814 0.2500
Na ×4 at 0.5000 0.0000 0.5000
Na ×8 at 0.3798 0.6458 0.4256
Na ×8 at 0.2698 0.7801 0.1401
Si ×8 at 0.1563 0.9198 0.3605
Se ×4 at 0.5000 0.5367 0.2500
Se ×8 at 0.5530 0.2446 0.3949
Se ×8 at 0.1949 0.0647 0.4695
Se ×8 at 0.3677 0.8763 0.3211
Volume 377.7 Å³ per formula unit, formation energy -381 kcal/mol


# Crystal structures (±5 kJ/mol per atom)

### Na2Re3Se6
Space group C2/c (No. 15), 88 atoms in the conventional cell
Cell: a = 16.436 Å, b = 9.946 Å, c = 11.896 Å, β = 92.54 °
Na ×4 at 0.0000 0.4295 0.2500; neighbours 6 Se at 2.90–3.41 Å
Na ×4 at 0.0000 0.7854 0.2500; neighbours 8 Se at 2.97–3.38 Å
Na ×8 at 0.1165 0.7818 0.5071; neighbours 8 Se at 2.96–3.58 Å
Re ×8 at 0.3424 0.6504 0.0327; neighbours 5 Se at 2.50–2.55 Å, 4 Re at 2.62 Å
Re ×8 at 0.2044 0.6849 0.1307; neighbours 5 Se at 2.51–2.61 Å, 4 Re at 2.62–2.65 Å
Re ×8 at 0.7954 0.3947 0.0816; neighbours 5 Se at 2.50–2.63 Å, 4 Re at 2.62–2.65 Å
Se ×8 at 0.3393 0.5787 0.8309; neighbours 3 Re at 2.50 Å, 2 Na at 3.15–3.58 Å
Se ×8 at 0.7494 0.4533 0.4223; neighbours 3 Re at 2.51–2.55 Å, 2 Na at 2.98–3.30 Å
Se ×8 at 0.1604 0.7691 0.7663; neighbours 3 Re at 2.52 Å, 2 Na at 3.14–3.29 Å
Se ×8 at 0.0723 0.6466 0.0155; neighbours 3 Re at 2.54 Å, 3 Na at 3.38–3.41 Å
Se ×8 at 0.4727 0.4767 0.5898; neighbours 1 Se at 2.40 Å, 1 Re at 2.55 Å, 3 Na at 3.02–3.24 Å
Se ×8 at 0.1371 0.6011 0.3126; neighbours 2 Re at 2.61–2.63 Å, 3 Na at 2.90–2.97 Å
Volume 242.8 Å³ per formula unit, formation energy -729 kJ/mol

### Na3Rh
Space group P6_3/mmc (No. 194), 8 atoms in the conventional cell
Cell: a = 4.975 Å, c = 8.942 Å
Na ×4 at 0.6667 0.3333 0.5777; neighbours 4 Rh at 2.93–3.26 Å, 10 Na at 3.08–4.10 Å
Na ×2 at 0.0000 0.0000 0.7500; neighbours 3 Rh at 2.87 Å, 12 Na at 3.26–4.10 Å
Rh ×2 at 0.3333 0.6667 0.7500; neighbours 11 Na at 2.87–3.26 Å
Volume 95.8 Å³ per formula unit, formation energy 179 kJ/mol

### NaRh2Sn
Space group Fm-3m (No. 225), 16 atoms in the conventional cell
Cell: a = 6.294 Å
Na ×4 at 0.0000 0.0000 0.0000; neighbours 8 Rh at 2.73 Å, 6 Sn at 3.15 Å
Sn ×4 at 0.5000 0.5000 0.5000; neighbours 8 Rh at 2.73 Å, 6 Na at 3.15 Å
Rh ×8 at 0.2500 0.7500 0.7500; neighbours 4 Na at 2.73 Å, 4 Sn at 2.73 Å, 6 Rh at 3.15 Å
Volume 62.3 Å³ per formula unit, formation energy -86 kJ/mol
Same arrangement of atoms: ScRh2Si, Ti2MoAl, HfZrCo2, TiTaTc2

### Na3Ru
Space group I4/mmm (No. 139), 8 atoms in the conventional cell
Cell: a = 4.539 Å, c = 9.224 Å
Na ×4 at 0.5000 0.0000 0.7500; neighbours 8 Na at 3.21–3.24 Å, 4 Ru at 3.24 Å
Na ×2 at 0.0000 0.0000 0.5000; neighbours 4 Ru at 3.21 Å, 8 Na at 3.24 Å
Ru ×2 at 0.0000 0.0000 0.0000; neighbours 12 Na at 3.21–3.24 Å
Volume 95.0 Å³ per formula unit, formation energy 358 kJ/mol
Same arrangement of atoms: Rb3Y, PmDy3, La3Tb, Pd3Hg

### Na3Ru
Space group P4_2/mnm (No. 136), 16 atoms in the conventional cell
Cell: a = 9.399 Å, c = 4.828 Å
Na ×8 at 0.4643 0.1944 0.5000; neighbours 3 Ru at 3.05 Å, 9 Na at 3.32–3.72 Å
Na ×4 at 0.8808 0.8808 0.5000; neighbours 7 Na at 3.17–3.32 Å, 4 Ru at 3.22–3.31 Å
Ru ×4 at 0.7891 0.2109 0.5000; neighbours 10 Na at 3.05–3.31 Å
Volume 106.6 Å³ per formula unit, formation energy 376 kJ/mol
Same arrangement of atoms: Na3Os

### Na3Ru
Space group P6_3/mmc (No. 194), 8 atoms in the conventional cell
Cell: a = 6.495 Å, c = 5.298 Å
Na ×6 at 0.1771 0.3542 0.2500; neighbours 8 Na at 3.04–3.45 Å, 4 Ru at 3.18–3.25 Å
Ru ×2 at 0.3333 0.6667 0.7500; neighbours 12 Na at 3.18–3.25 Å
Volume 96.8 Å³ per formula unit, formation energy 358 kJ/mol
Same arrangement of atoms: OsCd3, Sr3Tb, Ba3Bi, Mn3Sn


# Na3J, J = Sc, Ti, Fe and Zn, space group Pm-3m (No. 221)

Na3Sc: a 5.036 Å; formation energy from the elements 163 kJ/mol. Na3Ti: a 4.937 Å; formation energy from the elements 278 kJ/mol. Na3Fe: a 4.798 Å; formation energy from the elements 244 kJ/mol. Na3Zn: a 4.862 Å; formation energy from the elements 39 kJ/mol.


# NaE3, E = Tb, Ho, Er and Tm, space group Fm-3m (No. 225) (±0.05 eV per atom)

| compound | a (Å) | volume per formula unit (Å³) | formation energy (eV per formula unit) |
| --- | --- | --- | --- |
| NaTb3 | 7.957 | 125.9 | 1.31 |
| NaHo3 | 7.890 | 122.8 | 1.34 |
| NaEr3 | 7.874 | 122.0 | 1.34 |
| NaTm3 | 7.864 | 121.6 | 1.33 |